## Crystal structure (computed, ±0.7 kcal/mol per atom)

CeTiTaO6
Space group Pna2_1 (No. 33), 36 atoms in the conventional cell
Cell: a = 10.934 Å, b = 5.383 Å, c = 7.491 Å
Ce ×4 at 0.9577 0.4572 0.7494; neighbours 9 O at 2.43–3.35 Å
Ta ×4 at 0.6456 0.4617 0.5053; neighbours 6 O at 1.88–2.16 Å
Ti ×4 at 0.1415 0.0352 0.9929; neighbours 6 O at 1.85–2.15 Å
O ×4 at 0.1230 0.1551 0.7521; neighbours 1 Ti at 1.93 Å, 1 Ta at 1.97 Å, 1 Ce at 2.43 Å
O ×4 at 0.8565 0.0439 0.7488; neighbours 1 Ti at 1.96 Å, 1 Ta at 1.97 Å, 2 Ce at 2.48–3.35 Å
O ×4 at 0.9727 0.2318 0.0370; neighbours 1 Ta at 1.96 Å, 1 Ti at 2.15 Å, 2 Ce at 2.43–2.48 Å
O ×4 at 0.4747 0.2710 0.4636; neighbours 1 Ti at 1.92 Å, 1 Ta at 2.16 Å, 2 Ce at 2.44–2.48 Å
O ×4 at 0.7919 0.6304 0.5572; neighbours 1 Ta at 1.88 Å, 1 Ti at 2.00 Å, 1 Ce at 2.50 Å
O ×4 at 0.2873 0.8741 0.9437; neighbours 1 Ti at 1.85 Å, 1 Ta at 2.01 Å, 1 Ce at 2.53 Å
Volume 110.2 Å³ per formula unit, formation energy −721 kcal/mol